Y3AlO6 polymorphs (computed, from a machine-learned potential, ±1.5 kcal/mol)

a) Cmc2_1, 129.0 Å³ per formula unit, relative energy 0.0 kcal/mol; a = 8.786 Å, b = 11.009 Å, c = 5.333 Å
   Y (0.693, 0.106, 0.969): 7 O at 2.18–2.55 Å
   Y (0.000, 0.897, 0.925): 7 O at 2.25–2.43 Å
   Al (0.000, 0.695, 0.506): 4 O at 1.76–1.78 Å
   O (0.839, 0.016, 0.698): 4 Y at 2.18–2.27 Å
   O (0.847, 0.762, 0.671): 1 Al at 1.77 Å, 3 Y at 2.26–2.41 Å
   O (0.000, 0.545, 0.633): 1 Al at 1.78 Å, 4 Y at 2.53–2.55 Å
   O (0.000, 0.713, 0.178): 1 Al at 1.76 Å, 3 Y at 2.35–2.43 Å
b) R-3, 129.1 Å³ per formula unit, relative energy 10.6 kcal/mol; a = 9.215 Å, c = 10.532 Å
   Y (0.774, 0.732, 0.298): 6 O at 2.21–2.32 Å
   Al (0.667, 0.333, 0.333): 6 O at 1.97 Å
   Al (0.000, 0.000, 0.500): 6 O at 1.94 Å
   O (0.638, 0.501, 0.430): 1 Al at 1.97 Å, 3 Y at 2.21–2.32 Å
   O (0.846, 0.819, 0.609): 1 Al at 1.94 Å, 3 Y at 2.25–2.27 Å


Y3Co polymorphs (±7 meV/atom)

a) P2_12_12_1, 104.1 Å³ per formula unit, relative energy 0 meV/atom; a = 6.336 Å, b = 7.008 Å, c = 9.379 Å
   Y (0.115, 0.542, 0.252): 3 Co at 2.68–3.92 Å, 12 Y at 3.45–4.05 Å
   Y (0.558, 0.683, 0.067): 3 Co at 2.75–3.51 Å, 11 Y at 3.45–4.05 Å
   Y (0.411, 0.172, 0.066): 3 Co at 2.84–3.11 Å, 11 Y at 3.45–3.85 Å
   Co (0.291, 0.890, 0.268): 9 Y at 2.68–3.92 Å
b) Pnma, 104.0 Å³ per formula unit, relative energy 0 meV/atom; a = 7.016 Å, b = 9.336 Å, c = 6.350 Å
   Y (0.176, 0.065, 0.824): 3 Co at 2.79–3.28 Å, 11 Y at 3.45–3.97 Å
   Y (0.042, 0.250, 0.367): 3 Co at 2.67–3.92 Å, 12 Y at 3.50–3.97 Å
   Co (0.390, 0.250, 0.538): 9 Y at 2.67–3.92 Å


Y3In5 polymorphs

A) Cmcm, 199.2 Å³ per formula unit, energy above the lowest 5 meV/atom; a = 9.769 Å, b = 7.964 Å, c = 10.241 Å
   Y (0.500, 0.622, 0.750): 9 In at 3.06–3.38 Å, 8 Y at 3.98–4.43 Å
   Y (0.796, 0.500, 0.000): 10 In at 3.15–3.45 Å, 7 Y at 3.98–4.43 Å
   In (0.500, 0.007, 0.750): 5 Y at 3.06–3.25 Å, 6 In at 3.09–3.26 Å
   In (0.500, 0.308, 0.546): 4 In at 2.98–3.20 Å, 6 Y at 3.08–3.31 Å
   In (0.283, 0.291, 0.750): 4 In at 2.98–3.26 Å, 6 Y at 3.08–3.45 Å
B) Pnma, 199.3 Å³ per formula unit, energy above the lowest 0 meV/atom; a = 12.150 Å, b = 10.300 Å, c = 6.371 Å
   Y (0.440, 0.250, 0.350): 9 In at 2.99–3.45 Å, 8 Y at 3.85–4.46 Å
   Y (0.356, 0.994, 0.891): 10 In at 3.13–3.50 Å, 7 Y at 3.76–4.46 Å
   In (0.995, 0.250, 0.618): 4 In at 2.95–3.28 Å, 6 Y at 3.06–3.45 Å
   In (0.253, 0.250, 0.654): 5 Y at 2.99–3.30 Å, 6 In at 3.05–3.40 Å
   In (0.211, 0.250, 0.126): 4 In at 2.98–3.40 Å, 6 Y at 3.12–3.50 Å
   In (0.097, 0.045, 0.877): 4 In at 2.95–3.16 Å, 6 Y at 3.08–3.43 Å


Y3Sn polymorphs

1) Fm-3m, 109.4 Å³ per formula unit, energy above the lowest 197 meV/atom
   Y: 8 Y at 3.29 Å, 6 Sn at 3.80 Å
   Y: 4 Sn at 3.29 Å, 10 Y at 3.29–3.80 Å
   Sn: 14 Y at 3.29–3.80 Å
2) I4/mmm, 112.2 Å³ per formula unit, energy above the lowest 3 meV/atom
   Y: 12 Y at 3.27–4.63 Å, 4 Sn at 3.50 Å
   Y: 4 Sn at 3.27 Å, 12 Y at 3.50–4.63 Å
   Sn: 12 Y at 3.27–3.50 Å
3) P6_3/mmc, 110.9 Å³ per formula unit, energy above the lowest 0 meV/atom
   Y: 8 Y at 3.32–3.51 Å, 4 Sn at 3.34–3.42 Å
   Sn: 12 Y at 3.34–3.42 Å